Polymorphs of Zn2CuGaSe4 (calculated, ±5 kJ/mol)

1) I-42m, 176.5 Å³ per formula unit, relative energy 0.0 kJ/mol
   Zn: 4 Se at 2.44 Å
   Ga: 4 Se at 2.41 Å
   Cu: 4 Se at 2.42 Å
   Se: 1 Ga at 2.41 Å, 1 Cu at 2.42 Å, 2 Zn at 2.44 Å

2) R3m, 179.7 Å³ per formula unit, relative energy 100.1 kJ/mol
   Zn: 4 Se at 2.37–2.49 Å
   Zn: 4 Se at 2.38–2.49 Å
   Ga: 4 Se at 2.42–2.48 Å
   Cu: 4 Se at 2.33–2.74 Å
   Se: 3 Ga at 2.48 Å, 1 Cu at 2.74 Å
   Se: 1 Ga at 2.42 Å, 3 Zn at 2.49 Å
   Se: 4 Zn at 2.37–2.49 Å
   Se: 3 Cu at 2.33 Å, 1 Zn at 2.38 Å


Reaction energies between solids at 0 K

Ga2Se3 + 2 NdN = 2 GaN + Nd2Se3   -360 ± 30 kJ/mol
2 RbF + CaS = Rb2S + CaF2   7 ± 13 kJ/mol


Ga2Se3 + 2 LaI3 = 2 GaI3 + La2Se3
Formation energies (kcal/mol): Ga2Se3 -86; LaI3 -161; GaI3 -54; La2Se3 -266.
ΔE = 2×(-54) + 1×(-266) − 1×(-86) − 2×(-161) = 34 ± 9 kcal/mol

La2S3 + 2 NdF3 = 2 LaF3 + Nd2S3
Formation energies (kcal/mol): La2S3 -287; NdF3 -406; LaF3 -412; Nd2S3 -279.
ΔE = 2×(-412) + 1×(-279) − 1×(-287) − 2×(-406) = -4 ± 7 kcal/mol

3 Ag2Te + Lu2O3 = 3 Ag2O + Lu2Te3
Formation energies (kcal/mol): Ag2Te -7.9; Lu2O3 -458.3; Ag2O -8.3; Lu2Te3 -181.9.
ΔE = 3×(-8.3) + 1×(-181.9) − 3×(-7.9) − 1×(-458.3) ≈ 275 ± 10 kcal/mol

3 Rb2S + 2 NdBr3 = 6 RbBr + Nd2S3
Formation energies (kcal/mol): Rb2S -84; NdBr3 -201; RbBr -93; Nd2S3 -279.
ΔE = 6×(-93) + 1×(-279) − 3×(-84) − 2×(-201) = -183 ± 9 kcal/mol

LiBr + AgCl = LiCl + AgBr
Formation energies (kcal/mol): LiBr -82; AgCl -30; LiCl -98; AgBr -22.
ΔE = 1×(-98) + 1×(-22) − 1×(-82) − 1×(-30) = -8 ± 0.7 kcal/mol

Sr3N2 + 2 AlF3 = 3 SrF2 + 2 AlN
Formation energies (kcal/mol): Sr3N2 -68.3; AlF3 -362.1; SrF2 -294.4; AlN -75.2.
ΔE = 3×(-294.4) + 2×(-75.2) − 1×(-68.3) − 2×(-362.1) ≈ -241 ± 10 kcal/mol

4 GaI3 + 3 ZrBr4 = 4 GaBr3 + 3 ZrI4
Formation energies (kcal/mol): GaI3 -53.73; ZrBr4 -166.56; GaBr3 -89.24; ZrI4 -119.11.
ΔE = 4×(-89.24) + 3×(-119.11) − 4×(-53.73) − 3×(-166.56) ≈ 0 ± 5 kcal/mol

3 ZnF2 + Lu2O3 = 3 ZnO + 2 LuF3
Formation energies (kcal/mol): ZnF2 -184.6; Lu2O3 -458.3; ZnO -84.2; LuF3 -402.3.
ΔE = 3×(-84.2) + 2×(-402.3) − 3×(-184.6) − 1×(-458.3) ≈ -45 ± 5 kcal/mol

Ga2Se3 + 2 LaN = 2 GaN + La2Se3
Formation energies (kcal/mol): Ga2Se3 -85.6; LaN -65.1; GaN -31.5; La2Se3 -265.5.
ΔE = 2×(-31.5) + 1×(-265.5) − 1×(-85.6) − 2×(-65.1) ≈ -113 ± 7 kcal/mol

2 CaI2 + HfF4 = 2 CaF2 + HfI4
Formation energies (kcal/mol): CaI2 -128.4; HfF4 -463.9; CaF2 -294.6; HfI4 -118.6.
ΔE = 2×(-294.6) + 1×(-118.6) − 2×(-128.4) − 1×(-463.9) ≈ 13 ± 1.8 kcal/mol


Lowest-energy products of mixtures of solids, 0 K

Ga2Se3 + Rh2Se3: no products of lower energy found

BaF2 + 2 YF3 -> BaY2F8
Formation energies (kJ/mol): BaF2 -1214; YF3 -1734; BaY2F8 -4711.
ΔE = 1×(-4711) − 1×(-1214) − 2×(-1734) = -29 ± 8 kJ/mol

AlN + Be3N2: no products of lower energy found

ZrI4 + Sn: no products of lower energy found

Lu2O3 + HgO: no products of lower energy found

6 Rh2Se3 + 13 W -> 4 WRh3 + 9 WSe2
Formation energies (kJ/mol): Rh2Se3 -244.1; W 0.0; WRh3 -108.0; WSe2 -184.0.
ΔE = 4×(-108.0) + 9×(-184.0) − 6×(-244.1) − 13×(0.0) ≈ -623 ± 150 kJ/mol

Bi2Te3 + Y2Te3: no products of lower energy found

MnS + 4 Zn -> MnZn3 + ZnS
Formation energies (kJ/mol): MnS -219; Zn 0; MnZn3 -26; ZnS -202.
ΔE = 1×(-26) + 1×(-202) − 1×(-219) − 4×(0) = -9 ± 20 kJ/mol


Polymorphs of GaSe (±1.3 kJ/mol)

a) C2/m, 48.6 Å³ per formula unit, energy above the lowest 0.1 kJ/mol
   Ga: 1 Ga at 2.43 Å, 3 Se at 2.45 Å
   Ga: 1 Ga at 2.43 Å, 3 Se at 2.46 Å
   Se: 3 Ga at 2.46 Å
   Se: 3 Ga at 2.45 Å

b) P6_3mc, 48.5 Å³ per formula unit, energy above the lowest 0.0 kJ/mol
   Ga: 1 Ga at 2.44 Å, 3 Se at 2.45 Å
   Ga: 1 Ga at 2.44 Å, 3 Se at 2.45 Å
   Ga: 1 Ga at 2.44 Å, 3 Se at 2.45 Å
   Ga: 1 Ga at 2.44 Å, 3 Se at 2.45 Å
   Se: 3 Ga at 2.45 Å
   Se: 3 Ga at 2.45 Å
   Se: 3 Ga at 2.45 Å
   Se: 3 Ga at 2.45 Å

c) P6_3/mmc, 48.6 Å³ per formula unit, energy above the lowest 0.0 kJ/mol
   Ga: 1 Ga at 2.44 Å, 3 Se at 2.45 Å
   Se: 3 Ga at 2.45 Å

d) P-6m2, 48.5 Å³ per formula unit, energy above the lowest 0.0 kJ/mol
   Ga: 1 Ga at 2.44 Å, 3 Se at 2.45 Å
   Ga: 1 Ga at 2.44 Å, 3 Se at 2.46 Å
   Se: 3 Ga at 2.45 Å
   Se: 3 Ga at 2.46 Å

e) R3m, 48.5 Å³ per formula unit, energy above the lowest 0.0 kJ/mol
   Ga: 1 Ga at 2.44 Å, 3 Se at 2.45 Å
   Ga: 1 Ga at 2.44 Å, 3 Se at 2.46 Å
   Se: 3 Ga at 2.45 Å
   Se: 3 Ga at 2.46 Å


Lowest-energy products of mixtures of solids, 0 K

Ga2Se3 + 2 La = 2 Ga + La2Se3
Formation energies (eV): Ga2Se3 -3.712; La 0.000; Ga 0.000; La2Se3 -11.515.
ΔE = 2×(0.000) + 1×(-11.515) − 1×(-3.712) − 2×(0.000) ≈ -7.80 ± 0.3 eV

4 IrI3 + 15 Tc = 3 TcI4 + 4 Tc3Ir
Formation energies (eV): IrI3 -0.71812; Tc 0.00000; TcI4 -0.60460; Tc3Ir -0.96336.
ΔE = 3×(-0.60460) + 4×(-0.96336) − 4×(-0.71812) − 15×(0.00000) ≈ -2.79 ± 0.6 eV